# Relaxed crystal structure (calculated, machine-learned potential, ±0.03 eV/atom)

Pr6OsBr10
Space group P-1 (No. 2), 17 atoms in the conventional cell
Cell: a = 7.525 Å, b = 9.194 Å, c = 9.417 Å, α = 110.16 °, β = 107.64 °, γ = 97.22 °
Pr ×2 at 0.4838 0.6079 0.8150; neighbours 5 Br at 2.91–3.11 Å
Pr ×2 at 0.8885 0.6989 0.6522; neighbours 5 Br at 2.90–3.11 Å
Pr ×2 at 0.3773 0.7443 0.4568; neighbours 5 Br at 2.99–3.10 Å
Os ×1 at 0.5000 0.5000 0.5000
Br ×2 at 0.8873 0.7855 0.9785; neighbours 2 Pr at 2.90 Å
Br ×2 at 0.7689 0.9650 0.5805; neighbours 3 Pr at 2.93–3.10 Å
Br ×2 at 0.3201 0.8752 0.7754; neighbours 3 Pr at 2.97–3.10 Å
Br ×2 at 0.9461 0.5819 0.3220; neighbours 4 Pr at 3.05–3.11 Å
Br ×2 at 0.5979 0.3282 0.8706; neighbours 3 Pr at 2.97–3.08 Å
Volume 563.2 Å³ per formula unit, formation energy −1.761 eV/atom

* * *

# Relaxed crystal structures (±0.7 kcal/mol per atom)

OsSe2Br12
Space group C2/m (No. 12), 30 atoms in the conventional cell
Cell: a = 13.885 Å, b = 10.975 Å, c = 6.386 Å, β = 113.28 °
Os ×2 at 0.5000 0.5000 0.0000; neighbours 6 Br at 2.48 Å
Se ×4 at 0.7187 0.0000 0.7259; neighbours 3 Br at 2.34 Å
Br ×8 at 0.3929 0.3400 0.7358; neighbours 1 Os at 2.48 Å
Br ×8 at 0.6250 0.8388 0.7933; neighbours 1 Se at 2.34 Å
Br ×4 at 0.8766 0.0000 0.1939; neighbours 1 Os at 2.48 Å
Br ×4 at 0.3585 0.0000 0.6740; neighbours 1 Se at 2.35 Å
Volume 447.0 Å³ per formula unit, formation energy -46 kcal/mol

---

Y4OsBr4
Space group C2/c (No. 15), 36 atoms in the conventional cell
Cell: a = 12.468 Å, b = 12.320 Å, c = 6.551 Å, β = 90.87 °
Y ×8 at 0.4236 0.6777 0.0097; neighbours 4 Br at 2.96–3.05 Å
Y ×8 at 0.1761 0.0764 0.0104; neighbours 4 Br at 2.95–3.03 Å
Os ×4 at 0.5000 0.5060 0.7500; neighbours 2 Os at 3.28 Å
Br ×8 at 0.3804 0.8053 0.3995; neighbours 4 Y at 2.96–3.05 Å
Br ×8 at 0.6929 0.8869 0.6017; neighbours 4 Y at 2.95–3.05 Å
Volume 251.5 Å³ per formula unit, formation energy -299 kcal/mol

---

PBr
Space group P-1 (No. 2), 4 atoms in the conventional cell
Cell: a = 4.026 Å, b = 5.321 Å, c = 6.089 Å, α = 96.92 °, β = 108.17 °, γ = 99.12 °
P ×2 at 0.3139 0.4727 0.3369; neighbours 1 P at 2.04 Å, 1 Br at 2.24 Å
Br ×2 at 0.4246 0.1862 0.7744; neighbours 1 P at 2.24 Å
Volume 60.2 Å³ per formula unit, formation energy -1 kcal/mol

---

PBr7
Space group Pnma (No. 62), 32 atoms in the conventional cell
Cell: a = 9.180 Å, b = 7.705 Å, c = 14.476 Å
P ×4 at 0.3880 0.7500 0.6490; neighbours 4 Br at 2.14 Å
Br ×4 at 0.8133 0.2500 0.6219; neighbours 2 Br at 2.38–2.84 Å
Br ×4 at 0.4099 0.7500 0.2949; neighbours 1 Br at 2.38 Å
Br ×4 at 0.4278 0.7500 0.7950; neighbours 1 P at 2.14 Å
Br ×8 at 0.2637 0.5270 0.6093; neighbours 1 P at 2.14 Å
Br ×4 at 0.5726 0.2500 0.9846; neighbours 1 Br at 2.84 Å
Br ×4 at 0.0923 0.7500 0.9229; neighbours 1 P at 2.14 Å
Volume 256.0 Å³ per formula unit, formation energy -47 kcal/mol

---

PBr3
Space group Pnma (No. 62), 16 atoms in the conventional cell
Cell: a = 7.946 Å, b = 9.891 Å, c = 6.380 Å
P ×4 at 0.0299 0.7500 0.5304; neighbours 3 Br at 2.22 Å
Br ×8 at 0.1848 0.5790 0.6492; neighbours 1 P at 2.22 Å
Br ×4 at 0.0989 0.7500 0.1920; neighbours 1 P at 2.23 Å
Volume 125.4 Å³ per formula unit, formation energy -38 kcal/mol

---

PBr
Space group Cm (No. 8), 4 atoms in the conventional cell
Cell: a = 5.660 Å, b = 3.279 Å, c = 5.466 Å, β = 110.69 °
P ×2 at 0.4264 0.5000 0.0396; neighbours 1 Br at 2.15 Å
Br ×2 at 0.5702 0.5000 0.4604; neighbours 1 P at 2.15 Å
Volume 47.5 Å³ per formula unit, formation energy 20 kcal/mol

---

Pr3PBr3
Space group I4_132 (No. 214), 56 atoms in the conventional cell
Cell: a = 11.664 Å
Pr ×24 at 0.6250 0.6137 0.8637; neighbours 2 P at 2.79 Å, 4 Br at 3.04–3.06 Å
P ×8 at 0.1250 0.1250 0.1250; neighbours 6 Pr at 2.79 Å
Br ×24 at 0.6250 0.1154 0.1346; neighbours 4 Pr at 3.04–3.06 Å
Volume 198.4 Å³ per formula unit, formation energy -303 kcal/mol

---

P4Se3Br2
Space group C2/c (No. 15), 72 atoms in the conventional cell
Cell: a = 12.421 Å, b = 14.367 Å, c = 12.380 Å, β = 116.25 °
P ×8 at 0.0875 0.2346 0.4294; neighbours 1 P at 2.19 Å, 1 Br at 2.27 Å, 1 Se at 2.27 Å
P ×8 at 0.3501 0.6375 0.1676; neighbours 1 P at 2.19 Å, 2 Se at 2.24–2.26 Å
P ×8 at 0.1265 0.5187 0.4217; neighbours 1 P at 2.20 Å, 1 Br at 2.25 Å, 1 Se at 2.28 Å
P ×8 at 0.0244 0.6160 0.1271; neighbours 1 P at 2.20 Å, 2 Se at 2.24–2.26 Å
Se ×8 at 0.8860 0.2428 0.3157; neighbours 2 P at 2.26 Å
Se ×4 at 0.0000 0.0347 0.2500; neighbours 2 P at 2.24 Å
Se ×8 at 0.1562 0.5115 0.2530; neighbours 2 P at 2.26–2.28 Å
Se ×4 at 0.0000 0.7194 0.2500; neighbours 2 P at 2.24 Å
Br ×8 at 0.1013 0.1332 0.5752; neighbours 1 P at 2.27 Å
Br ×8 at 0.2719 0.6172 0.5391; neighbours 1 P at 2.25 Å
Volume 247.7 Å³ per formula unit, formation energy -38 kcal/mol